## Relaxed crystal structure (computed, from a machine-learned potential, ±0.05 eV per atom)

### Mn2Ni2SiGe
Space group Pmc2_1 (No. 26), 12 atoms in the conventional cell
Cell: a = 3.610 Å, b = 6.982 Å, c = 6.010 Å
Mn ×2 at 0.5000 0.9207 0.4671
Mn ×2 at 0.0000 0.5737 0.5268
Si ×2 at 0.5000 0.3786 0.7385
Ni ×2 at 0.5000 0.3172 0.3619
Ni ×2 at 0.0000 0.1973 0.6460
Ge ×2 at 0.0000 0.1222 0.2598
Volume 75.7 Å³ per formula unit, formation energy -2.46 eV per formula unit


## Relaxed crystal structures (±1.2 kcal/mol per atom)

ZnMnGeO4
Space group Pnma (No. 62), 28 atoms in the conventional cell
Cell: a = 10.637 Å, b = 6.162 Å, c = 4.951 Å
Mn ×4 at 0.2767 0.2500 0.0098
Zn ×4 at 0.0000 0.0000 0.0000
Ge ×4 at 0.0914 0.2500 0.5688
O ×8 at 0.1605 0.0256 0.7311
O ×4 at 0.0891 0.2500 0.2192
O ×4 at 0.4427 0.2500 0.7656
Volume 81.1 Å³ per formula unit, formation energy -323 kcal/mol

MnPd2Ge
Space group Fm-3m (No. 225), 16 atoms in the conventional cell
Cell: a = 6.157 Å
Mn ×4 at 0.0000 0.5000 0.0000
Ge ×4 at 0.5000 0.5000 0.0000
Pd ×8 at 0.2500 0.7500 0.7500
Volume 58.3 Å³ per formula unit, formation energy -44 kcal/mol